Relaxed crystal structures (computed, ±0.03 eV/atom)

### MgCo2Mo2O8
Space group P1 (No. 1), 13 atoms in the conventional cell
Cell: a = 5.175 Å, b = 5.554 Å, c = 5.723 Å, α = 86.05 °, β = 71.70 °, γ = 85.32 °
Mg ×1 at 0.5761 0.0465 0.7448; neighbours 5 O at 1.94–2.08 Å
Co ×1 at 0.5106 0.5460 0.5099; neighbours 6 O at 2.03–2.13 Å
Co ×1 at 0.4416 0.0486 0.2774; neighbours 5 O at 1.94–2.11 Å
Mo ×1 at 0.0126 0.7668 0.1569; neighbours 6 O at 1.76–2.17 Å
Mo ×1 at 0.0067 0.3198 0.8669; neighbours 6 O at 1.76–2.17 Å
O ×1 at 0.2679 0.7128 0.3017; neighbours 1 Mo at 1.76 Å, 2 Co at 2.11 Å
O ×1 at 0.7042 0.8580 0.4520; neighbours 1 Mg at 1.94 Å, 1 Mo at 1.99 Å, 2 Co at 2.03–2.11 Å
O ×1 at 0.7561 0.3726 0.7166; neighbours 1 Mo at 1.76 Å, 1 Mg at 2.08 Å, 1 Co at 2.13 Å
O ×1 at 0.3214 0.2313 0.5735; neighbours 2 Co at 1.94–2.03 Å, 1 Mo at 1.99 Å, 1 Mg at 2.05 Å
O ×1 at 0.2287 0.0938 0.0380; neighbours 1 Co at 2.00 Å, 2 Mo at 2.04–2.17 Å, 1 Mg at 2.05 Å
O ×1 at 0.8203 0.4737 0.1876; neighbours 2 Mo at 1.95–2.00 Å, 1 Co at 2.07 Å
O ×1 at 0.7924 0.9920 0.9835; neighbours 1 Mg at 2.01 Å, 2 Mo at 2.04–2.17 Å, 1 Co at 2.07 Å
O ×1 at 0.2003 0.6129 0.8341; neighbours 2 Mo at 1.95–2.01 Å, 1 Co at 2.07 Å
Volume 155.5 Å³ per formula unit, formation energy -1.862 eV/atom

---

### MgCo2Mo2O8
Space group P-1 (No. 2), 13 atoms in the conventional cell
Cell: a = 4.883 Å, b = 4.955 Å, c = 5.592 Å, α = 89.53 °, β = 87.09 °, γ = 86.96 °
Mg ×1 at 0.0000 0.0000 0.0000; neighbours 6 O at 1.90–2.24 Å
Co ×2 at 0.0271 0.2559 0.3921; neighbours 6 O at 1.98–2.26 Å
Mo ×2 at 0.4825 0.2943 0.8548; neighbours 6 O at 1.77–2.12 Å, 1 Mo at 2.63 Å
O ×2 at 0.7148 0.4010 0.6252; neighbours 1 Mo at 1.77 Å, 2 Co at 2.06–2.17 Å
O ×2 at 0.1908 0.1213 0.6891; neighbours 1 Mo at 1.97 Å, 2 Co at 1.98–2.26 Å, 1 Mg at 2.03 Å
O ×2 at 0.6800 0.9018 0.8487; neighbours 1 Mg at 1.90 Å, 1 Co at 2.04 Å, 2 Mo at 2.06–2.12 Å
O ×2 at 0.2343 0.6151 0.8939; neighbours 2 Mo at 1.95–2.09 Å, 1 Co at 2.17 Å, 1 Mg at 2.24 Å
Volume 134.9 Å³ per formula unit, formation energy -1.811 eV/atom